# Relaxed crystal structures (computed, from a machine-learned potential, ±0.05 eV per atom)

Ba2MgVMoO6
Space group R3m (No. 160), 33 atoms in the conventional cell
Cell: a = 5.949 Å, c = 16.694 Å
Ba ×3 at 0.6667 0.3333 0.0294; neighbours 9 O at 2.65–3.09 Å
Ba ×3 at 0.0000 0.0000 0.2654; neighbours 12 O at 2.97–3.57 Å
Mg ×3 at 0.6667 0.3333 0.2437; neighbours 3 O at 1.86 Å
V ×3 at 0.0000 0.0000 0.0718; neighbours 3 O at 1.75 Å
Mo ×3 at 0.3333 0.6667 0.1580; neighbours 6 O at 2.03–2.15 Å
O ×9 at 0.1691 0.3382 0.0785; neighbours 1 V at 1.75 Å, 1 Mo at 2.15 Å, 4 Ba at 2.97–3.57 Å
O ×9 at 0.4864 0.5136 0.2349; neighbours 1 Mg at 1.86 Å, 1 Mo at 2.03 Å, 3 Ba at 2.65–3.02 Å
Volume 170.6 Å³ per formula unit, formation energy -26.39 eV per formula unit

Ba2MgN2
Space group I4/mmm (No. 139), 10 atoms in the conventional cell
Cell: a = 4.100 Å, c = 13.920 Å
Ba ×4 at 0.5000 0.5000 0.1632; neighbours 5 N at 2.73–2.92 Å
Mg ×2 at 0.0000 0.0000 0.0000; neighbours 2 N at 1.96 Å
N ×4 at 0.0000 0.0000 0.1405; neighbours 1 Mg at 1.96 Å, 5 Ba at 2.73–2.92 Å
Volume 117.0 Å³ per formula unit, formation energy -2.40 eV per formula unit

Ba2MgNb6N2O14
Space group Pm (No. 6), 25 atoms in the conventional cell
Cell: a = 9.105 Å, b = 4.017 Å, c = 9.560 Å, β = 107.97 °
Ba ×1 at 0.3510 0.0000 0.8107; neighbours 12 O at 2.62–3.55 Å
Ba ×1 at 0.6451 0.5000 0.1869; neighbours 9 O at 2.68–3.40 Å, 3 N at 3.07–3.63 Å
Mg ×1 at 0.9309 0.0000 0.9467; neighbours 6 O at 2.01–2.41 Å
Nb ×1 at 0.9791 0.0000 0.2811; neighbours 1 N at 1.83 Å, 5 O at 1.85–2.33 Å
Nb ×1 at 0.2635 0.5000 0.4508; neighbours 6 O at 1.84–2.16 Å
Nb ×1 at 0.3293 0.0000 0.2283; neighbours 6 O at 1.83–2.30 Å
Nb ×1 at 0.6685 0.5000 0.7635; neighbours 5 O at 1.85–2.13 Å, 1 N at 2.19 Å
Nb ×1 at 0.7336 0.0000 0.5416; neighbours 3 O at 1.83–2.40 Å, 3 N at 2.00–2.06 Å
Nb ×1 at 0.0193 0.5000 0.7242; neighbours 5 O at 1.80–2.24 Å, 1 N at 2.22 Å
N ×1 at 0.7733 0.5000 0.5863; neighbours 4 Nb at 2.06–2.22 Å, 1 Ba at 3.63 Å
N ×1 at 0.8548 0.0000 0.3990; neighbours 2 Nb at 1.83–2.00 Å, 2 Ba at 3.07 Å
O ×1 at 0.1841 0.5000 0.8872; neighbours 1 Nb at 1.80 Å, 2 Ba at 2.75 Å
O ×1 at 0.0372 0.5000 0.2989; neighbours 3 Nb at 2.07–2.12 Å, 1 Ba at 3.40 Å
O ×1 at 0.1433 0.5000 0.6002; neighbours 2 Nb at 1.87–2.05 Å, 2 Ba at 3.05 Å
O ×1 at 0.2260 0.0000 0.4200; neighbours 4 Nb at 2.04–2.30 Å, 1 Ba at 3.55 Å
O ×1 at 0.1248 0.0000 0.1186; neighbours 2 Nb at 1.83–2.33 Å, 1 Mg at 2.01 Å
O ×1 at 0.4484 0.5000 0.5999; neighbours 2 Nb at 1.84–2.13 Å, 2 Ba at 3.16 Å
O ×1 at 0.3498 0.5000 0.2645; neighbours 3 Nb at 2.04–2.16 Å, 1 Ba at 3.00 Å
O ×1 at 0.5525 0.5000 0.8923; neighbours 1 Nb at 1.85 Å, 3 Ba at 2.67 Å
O ×1 at 0.4414 0.0000 0.0989; neighbours 1 Nb at 1.83 Å, 3 Ba at 2.62–2.69 Å
O ×1 at 0.6839 0.0000 0.7573; neighbours 3 Nb at 2.02–2.24 Å, 1 Mg at 2.41 Å, 1 Ba at 3.23 Å
O ×1 at 0.5433 0.0000 0.4027; neighbours 2 Nb at 1.83–2.14 Å, 2 Ba at 3.21 Å
O ×1 at 0.8852 0.5000 0.8846; neighbours 2 Nb at 1.96–2.24 Å, 2 Mg at 2.10 Å
O ×1 at 0.9799 0.0000 0.7300; neighbours 3 Nb at 2.04–2.40 Å, 1 Mg at 2.25 Å, 1 Ba at 3.23 Å
O ×1 at 0.8228 0.0000 0.1026; neighbours 1 Nb at 1.85 Å, 1 Mg at 2.02 Å, 2 Ba at 2.85 Å
Volume 332.6 Å³ per formula unit, formation energy -66.87 eV per formula unit

Ba2MgNb6N2O14
Space group Pm (No. 6), 25 atoms in the conventional cell
Cell: a = 8.973 Å, b = 4.059 Å, c = 8.995 Å, β = 91.22 °
Ba ×1 at 0.7646 0.5000 0.8271; neighbours 11 O at 2.59–3.37 Å
Ba ×1 at 0.2574 0.0000 0.2249; neighbours 9 O at 2.73–3.25 Å, 3 N at 2.94–3.19 Å
Mg ×1 at 0.2369 0.5000 0.9310; neighbours 6 O at 2.06–2.25 Å
Nb ×1 at 0.9491 0.5000 0.2496; neighbours 5 O at 1.84–2.31 Å, 1 N at 1.87 Å
Nb ×1 at 0.7245 0.0000 0.4359; neighbours 6 O at 1.84–2.17 Å
Nb ×1 at 0.5727 0.5000 0.2216; neighbours 6 O at 1.83–2.28 Å
Nb ×1 at 0.4319 0.0000 0.7558; neighbours 5 O at 1.80–2.10 Å, 1 N at 2.22 Å
Nb ×1 at 0.2697 0.5000 0.5389; neighbours 3 O at 1.86–2.30 Å, 3 N at 1.97–2.07 Å
Nb ×1 at 0.0587 0.0000 0.7192; neighbours 5 O at 1.79–2.28 Å, 1 N at 2.19 Å
N ×1 at 0.2553 0.0000 0.5793; neighbours 4 Nb at 2.07–2.22 Å, 1 Ba at 3.19 Å
N ×1 at 0.0993 0.5000 0.3976; neighbours 2 Nb at 1.87–1.97 Å, 2 Ba at 2.94 Å
O ×1 at 0.9520 0.0000 0.8857; neighbours 1 Nb at 1.79 Å, 2 Ba at 2.68 Å
O ×1 at 0.8999 0.0000 0.2760; neighbours 3 Nb at 2.09–2.15 Å, 1 Ba at 3.25 Å
O ×1 at 0.8937 0.0000 0.5916; neighbours 2 Nb at 1.85–2.04 Å, 2 Ba at 3.17 Å
O ×1 at 0.7494 0.5000 0.4082; neighbours 4 Nb at 2.06–2.31 Å
O ×1 at 0.7438 0.5000 0.1140; neighbours 2 Nb at 1.83–2.19 Å, 1 Ba at 2.59 Å
O ×1 at 0.5859 0.0000 0.5830; neighbours 2 Nb at 1.84–2.10 Å, 2 Ba at 3.37 Å
O ×1 at 0.5660 0.0000 0.2508; neighbours 3 Nb at 2.05–2.17 Å, 1 Ba at 2.77 Å
O ×1 at 0.5919 0.0000 0.8790; neighbours 1 Nb at 1.80 Å, 2 Ba at 2.60 Å
O ×1 at 0.4076 0.5000 0.0908; neighbours 1 Nb at 1.87 Å, 1 Mg at 2.08 Å, 2 Ba at 2.73 Å
O ×1 at 0.4067 0.5000 0.7508; neighbours 3 Nb at 2.04–2.25 Å, 1 Mg at 2.25 Å, 1 Ba at 3.27 Å
O ×1 at 0.4171 0.5000 0.3962; neighbours 2 Nb at 1.86–2.12 Å, 2 Ba at 2.91 Å
O ×1 at 0.2541 0.0000 0.8861; neighbours 2 Nb at 2.00–2.28 Å, 2 Mg at 2.08 Å, 1 Ba at 3.05 Å
O ×1 at 0.1009 0.5000 0.7277; neighbours 3 Nb at 2.07–2.30 Å, 1 Mg at 2.18 Å, 1 Ba at 3.17 Å
O ×1 at 0.0789 0.5000 0.0934; neighbours 1 Nb at 1.84 Å, 1 Mg at 2.06 Å, 2 Ba at 2.83 Å
Volume 327.6 Å³ per formula unit, formation energy -66.24 eV per formula unit